## Crystal structures (calculated, machine-learned potential, ±0.05 eV/atom)

HfOs2
Space group P6_3/mmc (No. 194), 12 atoms in the conventional cell
Cell: a = 5.171 Å, c = 8.501 Å
Hf ×4; neighbours 12 Os at 3.02–3.06 Å, 4 Hf at 3.12–3.19 Å
Os ×6; neighbours 6 Os at 2.50–2.67 Å, 6 Hf at 3.02–3.06 Å
Os ×2; neighbours 6 Os at 2.63 Å, 6 Hf at 3.04 Å
Volume 49.2 Å³ per formula unit, formation energy -0.396 eV/atom

Ba2ErUO6
Space group Fm-3m (No. 225), 40 atoms in the conventional cell
Cell: a = 8.687 Å
Ba ×8; neighbours 12 O at 3.07 Å
Er ×4; neighbours 6 O at 2.21 Å
U ×4; neighbours 6 O at 2.13 Å
O ×24; neighbours 1 U at 2.13 Å, 1 Er at 2.21 Å, 4 Ba at 3.07 Å
Volume 163.9 Å³ per formula unit, formation energy -3.609 eV/atom

HgGeO3
Space group Pm-3m (No. 221), 5 atoms in the conventional cell
Cell: a = 3.731 Å
Hg ×1; neighbours 12 O at 2.64 Å
Ge ×1; neighbours 6 O at 1.87 Å
O ×3; neighbours 2 Ge at 1.87 Å, 4 Hg at 2.64 Å
Volume 51.9 Å³ per formula unit, formation energy -1.074 eV/atom